Crystal structures (calculated, from a machine-learned potential, ±0.05 eV per atom)

### TaFeAl
Space group Amm2 (No. 38), 24 atoms in the conventional cell
Cell: a = 8.096 Å, b = 4.954 Å, c = 8.472 Å
Ta ×4; neighbours 5 Fe at 2.84–2.92 Å, 7 Al at 2.87–2.94 Å, 4 Ta at 2.99–3.11 Å
Ta ×4; neighbours 5 Al at 2.81–2.92 Å, 7 Fe at 2.85–2.94 Å, 4 Ta at 2.95–3.03 Å
Al ×4; neighbours 4 Fe at 2.45–2.48 Å, 2 Al at 2.57 Å, 6 Ta at 2.81–2.94 Å
Al ×4; neighbours 2 Fe at 2.41–2.50 Å, 4 Al at 2.41–2.57 Å, 6 Ta at 2.89–2.92 Å
Fe ×2; neighbours 6 Al at 2.41–2.50 Å, 6 Ta at 2.92–2.94 Å
Fe ×4; neighbours 4 Fe at 2.36–2.58 Å, 2 Al at 2.45 Å, 6 Ta at 2.84–2.88 Å
Fe ×2; neighbours 4 Fe at 2.36–2.54 Å, 2 Al at 2.47 Å, 6 Ta at 2.86–2.88 Å
Volume 42.5 Å³ per formula unit, formation energy −0.97 eV per formula unit

---

### MgGd4Rh
Space group F-43m (No. 216), 96 atoms in the conventional cell
Cell: a = 13.775 Å
Gd ×24; neighbours 2 Mg at 3.33 Å, 2 Rh at 3.53 Å, 10 Gd at 3.54–3.65 Å
Gd ×24; neighbours 2 Rh at 2.83 Å, 2 Mg at 3.55 Å, 10 Gd at 3.65–3.70 Å
Gd ×16; neighbours 3 Rh at 2.84 Å, 3 Mg at 3.52 Å, 9 Gd at 3.54–3.76 Å
Mg ×16; neighbours 3 Mg at 3.09 Å, 9 Gd at 3.33–3.55 Å
Rh ×16; neighbours 9 Gd at 2.83–3.53 Å
Volume 163.3 Å³ per formula unit, formation energy −2.10 eV per formula unit

---

### HoNiSi2
Space group Cmcm (No. 63), 16 atoms in the conventional cell
Cell: a = 3.943 Å, b = 16.458 Å, c = 3.917 Å
Ho ×4; neighbours 10 Si at 2.98–3.11 Å, 5 Ni at 3.01–3.58 Å, 6 Ho at 3.92–4.01 Å
Si ×4; neighbours 4 Ni at 2.30 Å, 4 Ho at 3.07 Å
Si ×4; neighbours 1 Ni at 2.24 Å, 2 Si at 2.36 Å, 6 Ho at 2.98–3.11 Å
Ni ×4; neighbours 5 Si at 2.24–2.31 Å, 5 Ho at 3.01–3.58 Å
Volume 63.5 Å³ per formula unit, formation energy −3.39 eV per formula unit